# Crystal structures (calculated, ±5 kJ/mol per atom)

Ca2LaSbO6
Space group P2_1/c (No. 14), 20 atoms in the conventional cell
Cell: a = 5.661 Å, b = 5.962 Å, c = 9.945 Å, β = 124.36 °
Ca ×4 at 0.2748 0.4499 0.2615
La ×2 at 0.5000 0.5000 0.0000
Sb ×2 at 0.0000 0.0000 0.0000
O ×4 at 0.3364 0.1714 0.0477
O ×4 at 0.7535 0.2245 0.4183
O ×4 at 0.1000 0.0726 0.2224
Volume 138.5 Å³ per formula unit, formation energy -2824 kJ/mol

MgFe4O4F4
Space group Pm (No. 6), 13 atoms in the conventional cell
Cell: a = 5.153 Å, b = 2.973 Å, c = 9.707 Å, β = 97.73 °
Mg ×1 at 0.5862 0.5000 0.0127
Fe ×1 at 0.1006 0.5000 0.9754
Fe ×1 at 0.9443 0.5000 0.5088
Fe ×1 at 0.4320 0.0000 0.2935
Fe ×1 at 0.4519 0.0000 0.7217
O ×1 at 0.3449 0.0000 0.9072
O ×1 at 0.3374 0.5000 0.1515
O ×1 at 0.2746 0.5000 0.6435
O ×1 at 0.6290 0.5000 0.3763
F ×1 at 0.1276 0.0000 0.3918
F ×1 at 0.7585 0.5000 0.8444
F ×1 at 0.8319 0.0000 0.0709
F ×1 at 0.7644 0.0000 0.6231
Volume 147.4 Å³ per formula unit, formation energy -2698 kJ/mol

Mn2HAsO5
Space group Pnnm (No. 58), 36 atoms in the conventional cell
Cell: a = 8.471 Å, b = 8.698 Å, c = 6.284 Å
Mn ×4 at 0.5000 0.0000 0.2476
Mn ×4 at 0.8577 0.8666 0.5000
As ×4 at 0.7451 0.7454 0.0000
H ×4 at 0.7823 0.5827 0.5000
O ×4 at 0.8863 0.6281 0.5000
O ×4 at 0.9177 0.6484 0.0000
O ×4 at 0.6044 0.6091 0.0000
O ×8 at 0.7243 0.8597 0.2154
Volume 115.8 Å³ per formula unit, formation energy -1575 kJ/mol